## Relaxed crystal structures (computed, ±1.2 kcal/mol per atom)

### LaYCo10
Space group Pmmm (No. 47), 12 atoms in the conventional cell
Cell: a = 3.963 Å, b = 6.570 Å, c = 6.870 Å
La ×1; neighbours 14 Co at 3.12–3.29 Å, 2 La at 3.96 Å, 4 Y at 3.97 Å
Y ×1; neighbours 14 Co at 3.11–3.29 Å, 2 Y at 3.96 Å, 4 La at 3.97 Å
Co ×4; neighbours 10 Co at 2.29–3.29 Å, 1 Y at 3.11 Å, 2 La at 3.12 Å
Co ×4; neighbours 10 Co at 2.27–3.28 Å, 2 Y at 3.11 Å, 1 La at 3.12 Å
Co ×1; neighbours 12 Co at 2.56 Å, 2 Y at 3.29 Å
Co ×1; neighbours 12 Co at 2.57 Å, 2 La at 3.29 Å
Volume 178.9 Å³ per formula unit, formation energy 15 kcal/mol

---

### LaYCo10
Space group Pmmm (No. 47), 12 atoms in the conventional cell
Cell: a = 3.940 Å, b = 4.994 Å, c = 8.692 Å
La ×1; neighbours 18 Co at 2.92–3.24 Å, 4 La at 3.94–4.99 Å
Y ×1; neighbours 18 Co at 2.83–3.18 Å, 2 Y at 3.94 Å
Co ×2; neighbours 9 Co at 2.42–2.88 Å, 2 Y at 2.87 Å, 1 La at 2.94 Å
Co ×2; neighbours 9 Co at 2.43–3.03 Å, 1 Y at 2.83 Å, 2 La at 2.92 Å
Co ×1; neighbours 8 Co at 2.42–2.47 Å, 4 Y at 3.18 Å
Co ×1; neighbours 8 Co at 2.48–2.55 Å, 4 La at 3.18 Å
Co ×4; neighbours 8 Co at 2.43–2.55 Å, 2 Y at 3.14 Å, 2 La at 3.24 Å
Volume 171.0 Å³ per formula unit, formation energy -17 kcal/mol

---

### LaCoZn2
Space group Cmcm (No. 63), 16 atoms in the conventional cell
Cell: a = 5.548 Å, b = 12.534 Å, c = 4.346 Å
La ×4; neighbours 4 Co at 3.01–3.15 Å, 8 Zn at 3.19–3.61 Å, 6 La at 3.69–4.35 Å
Zn ×8; neighbours 3 Co at 2.52–2.64 Å, 4 Zn at 2.62–2.87 Å, 4 La at 3.19–3.61 Å
Co ×4; neighbours 6 Zn at 2.52–2.64 Å, 4 La at 3.01–3.15 Å
Volume 75.5 Å³ per formula unit, formation energy -15 kcal/mol

---

### LiLu2Co
Space group Fm-3m (No. 225), 16 atoms in the conventional cell
Cell: a = 6.729 Å
Li ×4; neighbours 8 Lu at 2.91 Å
Lu ×8; neighbours 4 Co at 2.91 Å, 4 Li at 2.91 Å, 6 Lu at 3.36 Å
Co ×4; neighbours 8 Lu at 2.91 Å
Volume 76.2 Å³ per formula unit, formation energy -11 kcal/mol

---

### LiCo4Lu4O12
Space group P1 (No. 1), 21 atoms in the conventional cell
Cell: a = 5.074 Å, b = 5.611 Å, c = 7.310 Å, α = 90.45 °, β = 90.09 °, γ = 91.35 °
Li ×1; neighbours 4 O at 1.76–1.81 Å
Lu ×1; neighbours 9 O at 2.18–3.10 Å
Lu ×1; neighbours 9 O at 2.21–2.97 Å
Lu ×1; neighbours 9 O at 2.18–3.10 Å
Lu ×1; neighbours 9 O at 2.17–3.11 Å
Co ×1; neighbours 6 O at 1.93–2.01 Å
Co ×1; neighbours 6 O at 1.89–1.97 Å
Co ×1; neighbours 6 O at 1.91–2.34 Å
Co ×1; neighbours 6 O at 1.85–2.04 Å
O ×1; neighbours 2 Co at 1.99–2.04 Å, 3 Lu at 2.26–2.43 Å
O ×1; neighbours 2 Co at 1.93 Å, 3 Lu at 2.18–3.10 Å
O ×1; neighbours 2 Co at 1.90–1.96 Å, 3 Lu at 2.23–2.61 Å
O ×1; neighbours 2 Co at 1.89–1.98 Å, 3 Lu at 2.18–2.67 Å
O ×1; neighbours 2 Co at 1.99–2.01 Å, 3 Lu at 2.21–2.53 Å
O ×1; neighbours 1 Li at 1.81 Å, 2 Co at 1.94–1.97 Å, 3 Lu at 2.29–3.10 Å
O ×1; neighbours 1 Li at 1.76 Å, 2 Co at 1.91–2.34 Å, 3 Lu at 2.32–2.54 Å
O ×1; neighbours 2 Co at 1.93 Å, 3 Lu at 2.25–2.67 Å
O ×1; neighbours 2 Co at 1.99 Å, 3 Lu at 2.24–2.56 Å
O ×1; neighbours 2 Co at 1.85–1.91 Å, 3 Lu at 2.17–3.11 Å
O ×1; neighbours 1 Li at 1.80 Å, 2 Co at 1.92–2.12 Å, 3 Lu at 2.18–2.97 Å
O ×1; neighbours 1 Li at 1.79 Å, 2 Co at 1.96–2.14 Å, 3 Lu at 2.24–2.56 Å
Volume 208.0 Å³ per formula unit, formation energy -1231 kcal/mol

---

### LiMg14Co
Space group Amm2 (No. 38), 32 atoms in the conventional cell
Cell: a = 9.932 Å, b = 6.357 Å, c = 10.737 Å
Li ×2; neighbours 10 Mg at 2.91–3.22 Å, 2 Co at 3.18 Å
Mg ×2; neighbours 12 Mg at 3.10–3.21 Å
Mg ×2; neighbours 12 Mg at 3.07–3.25 Å
Mg ×4; neighbours 8 Mg at 2.98–3.20 Å, 2 Co at 2.99–3.25 Å, 2 Li at 3.02–3.22 Å
Mg ×4; neighbours 12 Mg at 3.07–3.27 Å
Mg ×8; neighbours 1 Co at 2.87 Å, 1 Li at 2.91 Å, 10 Mg at 3.02–3.28 Å
Mg ×4; neighbours 1 Co at 2.96 Å, 11 Mg at 2.98–3.22 Å
Mg ×4; neighbours 11 Mg at 3.05–3.18 Å, 1 Li at 3.11 Å
Co ×2; neighbours 10 Mg at 2.87–3.25 Å, 2 Li at 3.18 Å
Volume 339.0 Å³ per formula unit, formation energy 20 kcal/mol